## Tb3Nd polymorphs (calculated, ±3 kJ/mol)

1) P6_3/mmc, 127.9 Å³ per formula unit, relative energy 0.0 kJ/mol; a = 7.181 Å, c = 5.727 Å
   Tb (0.668, 0.834, 0.250): 8 Tb at 3.53–3.61 Å, 4 Nd at 3.54–3.59 Å
   Nd (0.667, 0.333, 0.250): 12 Tb at 3.54–3.59 Å

2) I4/mmm, 126.3 Å³ per formula unit, relative energy 5.6 kJ/mol; a = 5.020 Å, c = 10.021 Å
   Tb (0.500, 0.000, 0.750): 4 Nd at 3.55 Å, 8 Tb at 3.55 Å
   Tb (0.000, 0.000, 0.500): 8 Tb at 3.55 Å, 4 Nd at 3.55 Å
   Nd (0.000, 0.000, 0.000): 12 Tb at 3.55 Å, 4 Nd at 5.02 Å

---

## Relaxed crystal structures (±0.05 eV per atom)

TbNd3
Space group P6_3/mmc (No. 194), 8 atoms in the conventional cell
Cell: a = 7.241 Å, c = 5.802 Å
Tb ×2 at 0.6667 0.3333 0.2500; neighbours 12 Nd at 3.57–3.62 Å
Nd ×6 at 0.3352 0.1676 0.7500; neighbours 4 Tb at 3.57–3.62 Å, 8 Nd at 3.58–3.64 Å
Volume 131.7 Å³ per formula unit, formation energy 0.07 eV per formula unit

Li15Au4
Space group I-43d (No. 220), 76 atoms in the conventional cell
Cell: a = 10.701 Å
Li ×48 at 0.3691 0.2890 0.9055; neighbours 3 Au at 2.64–2.83 Å, 7 Li at 2.71–2.95 Å
Li ×12 at 0.3750 0.5000 0.7500; neighbours 8 Li at 2.77–2.81 Å, 4 Au at 2.89 Å
Au ×16 at 0.0444 0.0444 0.0444; neighbours 12 Li at 2.64–2.89 Å
Volume 306.3 Å³ per formula unit, formation energy -5.15 eV per formula unit

La3Yb
Space group P6_3/mmc (No. 194), 8 atoms in the conventional cell
Cell: a = 7.562 Å, c = 6.034 Å
La ×6 at 0.3332 0.1666 0.7500; neighbours 8 La at 3.72–3.78 Å, 4 Yb at 3.72–3.78 Å
Yb ×2 at 0.6667 0.3333 0.2500; neighbours 12 La at 3.72–3.78 Å
Volume 149.4 Å³ per formula unit, formation energy 0.13 eV per formula unit

---

## TbNi10Si2 polymorphs (±7 meV/atom)

a) P4/nmm, 154.2 Å³ per formula unit, relative energy 0 meV/atom; a = 8.147 Å, c = 4.646 Å; origin choice 2
   Tb (0.750, 0.750, 0.780): 16 Ni at 2.89–3.06 Å, 4 Si at 3.16 Å, 2 Tb at 4.65 Å
   Si (0.000, 0.500, 0.500): 10 Ni at 2.31–2.52 Å, 2 Tb at 3.16 Å
   Ni (0.500, 0.000, 0.000): 2 Si at 2.32 Å, 8 Ni at 2.41–2.47 Å, 2 Tb at 3.06 Å
   Ni (0.750, 0.974, 0.272): 2 Si at 2.31 Å, 8 Ni at 2.41–2.59 Å, 2 Tb at 2.92–2.98 Å
   Ni (0.604, 0.250, 0.237): 11 Ni at 2.38–2.96 Å, 2 Si at 2.52 Å, 1 Tb at 2.89 Å
b) Immm, 157.7 Å³ per formula unit, relative energy 162 meV/atom; a = 4.708 Å, b = 8.024 Å, c = 8.349 Å
   Tb (0.000, 0.000, 0.500): 18 Ni at 2.82–3.13 Å, 2 Si at 2.90 Å, 2 Tb at 4.71 Å
   Si (0.000, 0.000, 0.153): 12 Ni at 2.36–2.93 Å, 1 Si at 2.55 Å, 1 Tb at 2.90 Å
   Ni (0.000, 0.752, 0.000): 2 Si at 2.36 Å, 8 Ni at 2.40–2.75 Å, 2 Tb at 3.10 Å
   Ni (0.500, 0.000, 0.723): 8 Ni at 2.34–2.75 Å, 2 Si at 2.57 Å, 2 Tb at 3.00 Å
   Ni (0.250, 0.250, 0.250): 8 Ni at 2.34–2.53 Å, 2 Si at 2.46 Å, 2 Tb at 3.13 Å
   Ni (0.500, 0.149, 0.000): 9 Ni at 2.39–2.60 Å, 1 Tb at 2.82 Å, 4 Si at 2.93 Å